## Crystal structures (computed, machine-learned potential, ±3 kJ/mol per atom)

Li2NiSi3O8
Space group P2_1 (No. 4), 28 atoms in the conventional cell
Cell: a = 6.296 Å, b = 8.106 Å, c = 6.666 Å, β = 107.30 °
Li ×2 at 0.8373 0.6852 0.7460; neighbours 4 O at 1.96–2.25 Å
Li ×2 at 0.5999 0.1755 0.0637; neighbours 4 O at 1.99–2.21 Å
Si ×2 at 0.4237 0.4760 0.5465; neighbours 4 O at 1.57–1.64 Å
Si ×2 at 0.2173 0.8192 0.5631; neighbours 4 O at 1.58–1.63 Å
Si ×2 at 0.1923 0.3365 0.8272; neighbours 4 O at 1.60–1.66 Å
Ni ×2 at 0.0072 0.0190 0.8606; neighbours 4 O at 1.94–2.01 Å
O ×2 at 0.0038 0.2592 0.6187; neighbours 2 Si at 1.63–1.66 Å
O ×2 at 0.3189 0.9720 0.4604; neighbours 2 Si at 1.63 Å, 1 Li at 2.25 Å
O ×2 at 0.3939 0.6675 0.6032; neighbours 2 Si at 1.62 Å, 1 Li at 2.21 Å
O ×2 at 0.7513 0.9154 0.6610; neighbours 1 Si at 1.57 Å, 1 Ni at 1.95 Å, 1 Li at 1.98 Å
O ×2 at 0.4161 0.3695 0.7534; neighbours 2 Si at 1.64 Å
O ×2 at 0.1942 0.8534 0.7894; neighbours 1 Si at 1.58 Å, 1 Ni at 1.94 Å, 1 Li at 1.99 Å
O ×2 at 0.1140 0.5095 0.8992; neighbours 1 Si at 1.61 Å, 1 Ni at 1.97 Å, 2 Li at 2.20–2.25 Å
O ×2 at 0.2434 0.1869 0.9919; neighbours 1 Si at 1.60 Å, 2 Li at 1.96–2.15 Å, 1 Ni at 2.01 Å
Volume 162.4 Å³ per formula unit, formation energy −3627 kJ/mol

LiNiSiO4
Space group Imma (No. 74), 28 atoms in the conventional cell
Cell: a = 5.328 Å, b = 5.552 Å, c = 8.272 Å
Li ×4 at 0.0000 0.2500 0.3780; neighbours 4 O at 1.91 Å
Si ×4 at 0.2500 0.2500 0.7500; neighbours 6 O at 1.78–1.81 Å, 2 Si at 2.66 Å
Ni ×4 at 0.5000 0.5000 0.5000; neighbours 6 O at 1.88–2.08 Å
O ×8 at 0.0000 0.0372 0.7495; neighbours 2 Si at 1.78 Å, 1 Li at 1.91 Å, 1 Ni at 2.08 Å
O ×8 at 0.7328 0.7500 0.4682; neighbours 1 Si at 1.81 Å, 2 Ni at 1.88 Å, 1 Li at 1.91 Å
Volume 61.2 Å³ per formula unit, formation energy −1506 kJ/mol

Li2Ni2Si5O13
Space group P-1 (No. 2), 44 atoms in the conventional cell
Cell: a = 7.571 Å, b = 7.642 Å, c = 9.614 Å, α = 83.24 °, β = 68.44 °, γ = 69.39 °
Li ×2 at 0.2259 0.0624 0.8226; neighbours 4 O at 1.85–2.17 Å
Li ×2 at 0.1640 0.3911 0.7385; neighbours 4 O at 1.84–2.04 Å
Si ×2 at 0.1636 0.2228 0.2660; neighbours 4 O at 1.60–1.64 Å
Si ×2 at 0.1995 0.6969 0.0531; neighbours 4 O at 1.59–1.66 Å
Si ×2 at 0.3301 0.4542 0.4039; neighbours 4 O at 1.59–1.64 Å
Si ×2 at 0.2325 0.7521 0.7429; neighbours 4 O at 1.60–1.65 Å
Si ×2 at 0.6132 0.7154 0.0462; neighbours 4 O at 1.59–1.64 Å
Ni ×2 at 0.0067 0.1267 0.6090; neighbours 5 O at 2.00–2.13 Å
Ni ×2 at 0.4122 0.8240 0.4073; neighbours 5 O at 1.98–2.16 Å
O ×2 at 0.0098 0.7679 0.2020; neighbours 1 Si at 1.59 Å, 2 Li at 1.88–1.99 Å, 1 Ni at 2.02 Å
O ×2 at 0.1587 0.0476 0.3785; neighbours 1 Si at 1.62 Å, 3 Ni at 2.09–2.16 Å
O ×2 at 0.3236 0.1546 0.0995; neighbours 2 Si at 1.62–1.64 Å
O ×2 at 0.2073 0.3845 0.3260; neighbours 2 Si at 1.60–1.63 Å
O ×2 at 0.0582 0.6718 0.7490; neighbours 2 Si at 1.62–1.64 Å, 1 Li at 2.01 Å
O ×2 at 0.3982 0.7001 0.0722; neighbours 2 Si at 1.59 Å
O ×2 at 0.2302 0.6777 0.4252; neighbours 1 Si at 1.61 Å, 2 Ni at 2.00 Å
O ×2 at 0.3444 0.3296 0.5468; neighbours 1 Si at 1.59 Å, 1 Li at 1.84 Å, 1 Ni at 1.98 Å
O ×2 at 0.5604 0.4177 0.2859; neighbours 2 Si at 1.60–1.64 Å
O ×2 at 0.3834 0.2067 0.8087; neighbours 1 Si at 1.59 Å, 2 Li at 1.85–2.04 Å, 1 Ni at 2.06 Å
O ×2 at 0.2197 0.4928 0.0039; neighbours 2 Si at 1.62 Å
O ×2 at 0.2532 0.9208 0.6289; neighbours 1 Si at 1.60 Å, 2 Ni at 2.03–2.10 Å, 1 Li at 2.17 Å
O ×2 at 0.1703 0.8349 0.9111; neighbours 2 Si at 1.65 Å, 1 Li at 1.96 Å
Volume 242.1 Å³ per formula unit, formation energy −5759 kJ/mol

* * *

## Crystal structure (±0.03 eV per atom)

### Li3Ni2Si2O8
Space group Pc (No. 7), 30 atoms in the conventional cell
Cell: a = 6.300 Å, b = 4.910 Å, c = 10.633 Å, β = 91.93 °
Li ×2 at 0.1346 0.4470 0.9053; neighbours 4 O at 1.85–2.02 Å
Li ×2 at 0.3838 0.4503 0.6746; neighbours 4 O at 1.94–2.10 Å
Li ×2 at 0.6234 0.9435 0.5909; neighbours 4 O at 1.91–2.07 Å
Si ×2 at 0.3854 0.9327 0.8426; neighbours 4 O at 1.60–1.67 Å
Si ×2 at 0.8769 0.4403 0.6614; neighbours 4 O at 1.59–1.66 Å
Ni ×2 at 0.6572 0.4445 0.9117; neighbours 4 O at 1.90–1.98 Å
Ni ×2 at 0.1284 0.9488 0.5852; neighbours 4 O at 1.79–1.90 Å
O ×2 at 0.1797 0.0442 0.9180; neighbours 1 Si at 1.64 Å, 1 Ni at 1.82 Å, 1 Li at 2.00 Å
O ×2 at 0.5946 0.0552 0.9100; neighbours 1 Si at 1.60 Å, 1 Li at 1.93 Å, 1 Ni at 1.95 Å
O ×2 at 0.3897 0.6021 0.8429; neighbours 1 Si at 1.62 Å, 2 Li at 1.92–1.94 Å, 1 Ni at 1.97 Å
O ×2 at 0.8903 0.5082 0.8075; neighbours 1 Si at 1.59 Å, 1 Li at 1.85 Å, 1 Ni at 1.90 Å
O ×2 at 0.3594 0.0389 0.6934; neighbours 1 Si at 1.67 Å, 1 Ni at 1.88 Å, 2 Li at 2.04–2.07 Å
O ×2 at 0.8893 0.1100 0.6340; neighbours 1 Si at 1.65 Å, 1 Ni at 1.79 Å, 1 Li at 1.91 Å
O ×2 at 0.0884 0.5648 0.5926; neighbours 1 Si at 1.66 Å, 1 Ni at 1.90 Å, 2 Li at 2.02–2.10 Å
O ×2 at 0.6523 0.5434 0.5980; neighbours 1 Si at 1.63 Å, 2 Li at 1.96–1.97 Å, 1 Ni at 1.98 Å
Volume 164.4 Å³ per formula unit, formation energy -33.68 eV per formula unit